## Relaxed crystal structures (calculated, from a machine-learned potential, ±0.03 eV/atom)

LiMnP3O9
Space group R3 (No. 146), 42 atoms in the conventional cell
Cell: a = 9.786 Å, c = 6.079 Å
Li ×3 at 0.0000 0.0000 0.0006
Mn ×3 at 0.0000 0.0000 0.5023
P ×9 at 0.5373 0.9871 0.4702
O ×9 at 0.6448 0.9234 0.5683
O ×9 at 0.9021 0.1008 0.2486
O ×9 at 0.8182 0.8612 0.7741
Volume 168.1 Å³ per formula unit, formation energy -2.420 eV/atom

---

Li3FeCPO7
Space group P-1 (No. 2), 26 atoms in the conventional cell
Cell: a = 4.755 Å, b = 6.659 Å, c = 8.670 Å, α = 102.39 °, β = 93.95 °, γ = 90.28 °
Li ×2 at 0.6362 0.3464 0.0832
Li ×2 at 0.2674 0.0244 0.2253
Li ×2 at 0.2710 0.4269 0.3128
Fe ×2 at 0.7087 0.7340 0.3531
P ×2 at 0.7933 0.2327 0.4131
C ×2 at 0.1337 0.2678 0.9731
O ×2 at 0.7196 0.6443 0.1163
O ×2 at 0.1159 0.7958 0.0693
O ×2 at 0.2539 0.2559 0.1077
O ×2 at 0.6577 0.0299 0.3222
O ×2 at 0.6987 0.4030 0.3277
O ×2 at 0.1195 0.2198 0.4174
O ×2 at 0.2835 0.7137 0.4132
Volume 133.7 Å³ per formula unit, formation energy -2.228 eV/atom


## Relaxed crystal structures (±5 kJ/mol per atom)

### Ba2TiO4
Space group P4/mmm (No. 123), 7 atoms in the conventional cell
Cell: a = 3.922 Å, c = 8.766 Å
Ba ×2 at 0.5000 0.5000 0.7220; neighbours 8 O at 2.76 Å
Ti ×1 at 0.0000 0.0000 0.5000; neighbours 6 O at 1.96 Å
O ×2 at 0.5000 0.0000 0.5000; neighbours 2 Ti at 1.96 Å, 4 Ba at 2.76 Å
O ×2 at 0.0000 0.0000 0.7237; neighbours 1 Ti at 1.96 Å, 4 Ba at 2.77 Å
Volume 134.9 Å³ per formula unit, formation energy -2151 kJ/mol

---

### MnHSeO4
Space group C2/c (No. 15), 28 atoms in the conventional cell
Cell: a = 6.962 Å, b = 8.268 Å, c = 6.593 Å, β = 113.62 °
Mn ×4 at 0.0000 0.0000 0.0000; neighbours 2 H at 1.73 Å, 4 O at 1.93–2.09 Å
H ×4 at 0.5000 0.4369 0.7500; neighbours 2 Mn at 1.73 Å
Se ×4 at 0.5000 0.8293 0.7500; neighbours 4 O at 1.62–1.65 Å
O ×8 at 0.6869 0.9397 0.9217; neighbours 1 Se at 1.62 Å, 1 Mn at 2.09 Å
O ×8 at 0.4020 0.7140 0.8899; neighbours 1 Se at 1.65 Å, 1 Mn at 1.93 Å
Volume 86.9 Å³ per formula unit, formation energy -573 kJ/mol